Crystal structure (calculated, ±0.04 eV per atom)

### U2Te3
Space group I-42d (No. 122), 80 atoms in the conventional cell
Cell: a = 9.292 Å, c = 28.112 Å
U ×16 at 0.2450 0.1270 0.7095; neighbours 8 Te at 3.13–3.33 Å, 7 U at 4.29–4.46 Å
U ×8 at 0.5000 0.5000 0.6682; neighbours 8 Te at 3.13–3.32 Å, 8 U at 4.29–4.46 Å
U ×8 at 0.1201 0.7500 0.6250; neighbours 8 Te at 3.14–3.34 Å, 6 U at 4.30–4.40 Å
Te ×16 at 0.5749 0.1724 0.6825; neighbours 6 U at 3.15–3.34 Å
Te ×16 at 0.8227 0.5755 0.6482; neighbours 5 U at 3.13–3.32 Å
Te ×16 at 0.0794 0.6780 0.5157; neighbours 5 U at 3.13–3.30 Å
Volume 151.7 Å³ per formula unit, formation energy -5.51 eV per formula unit
Same arrangement of atoms: Sm2Te3, La2Te3, Np2Te3, Pr2Te3